Polymorphs of LiMg14Ce (computed, ±7 meV/atom)

a) Amm2, 379.7 Å³ per formula unit, energy above the lowest 14 meV/atom
   Li: 8 Mg at 3.04–3.22 Å, 2 Ce at 3.20 Å
   Ce: 2 Li at 3.20 Å, 10 Mg at 3.21–3.30 Å
   Mg: 8 to 12 Mg at 3.09–3.34 Å, 0 to 1 Li at 3.04–3.22 Å, 0 to 2 Ce at 3.21–3.30 Å

b) P-6m2, 380.4 Å³ per formula unit, energy above the lowest 0 meV/atom
   Li: 12 Mg at 3.12–3.27 Å
   Ce: 12 Mg at 3.25–3.27 Å
   Mg: 10 to 12 Mg at 3.10–3.43 Å, 0 to 2 Li at 3.12–3.27 Å, 0 to 2 Ce at 3.25–3.27 Å

* * *

Polymorphs of LiMg14CeO16 (±20 kJ/mol)

A) P4/mmm, 315.7 Å³ per formula unit, energy above the lowest 0.0 kJ/mol; a = 8.565 Å, c = 4.303 Å
   Li: 6 O at 2.15–2.19 Å
   Ce: 6 O at 2.15–2.29 Å
   Mg: 6 O at 1.97–2.31 Å
   O: 4 to 6 Mg at 1.97–2.31 Å, 0 to 2 Li at 2.15–2.19 Å, 0 to 2 Ce at 2.15–2.29 Å

B) Pmmm, 314.8 Å³ per formula unit, energy above the lowest 3.0 kJ/mol; a = 4.302 Å, b = 8.553 Å, c = 8.554 Å
   Li: 6 O at 2.00–2.25 Å
   Ce: 6 O at 2.15–2.30 Å
   Mg: 6 O at 1.93–2.34 Å
   O: 4 to 6 Mg at 1.93–2.34 Å, 0 to 2 Li at 2.00–2.25 Å, 0 to 2 Ce at 2.15–2.30 Å

* * *

Polymorphs of LiMg14Co (±2 kcal/mol)

1) Amm2, 339.0 Å³ per formula unit, relative energy 0.6 kcal/mol
   Li: 10 Mg at 2.91–3.22 Å, 2 Co at 3.18 Å
   Mg: 8 to 12 Mg at 2.98–3.28 Å, 0 to 2 Co at 2.87–3.25 Å, 0 to 2 Li at 2.91–3.22 Å
   Co: 10 Mg at 2.87–3.25 Å, 2 Li at 3.18 Å
2) P-6m2, 338.9 Å³ per formula unit, relative energy 0.0 kcal/mol
   Li: 12 Mg at 3.13 Å
   Mg: 10 to 12 Mg at 3.02–3.24 Å, 0 to 2 Co at 2.95–3.13 Å, 0 to 2 Li at 3.13 Å
   Co: 12 Mg at 2.95–3.13 Å

* * *

Polymorphs of LiMg14Fe

A) Amm2, 343.2 Å³ per formula unit, relative energy 1.3 kcal/mol
   Li: 10 Mg at 2.98–3.18 Å, 2 Fe at 3.17 Å
   Mg: 8 to 12 Mg at 3.02–3.23 Å, 0 to 2 Li at 2.98–3.18 Å, 0 to 2 Fe at 2.94–3.17 Å
   Fe: 10 Mg at 2.94–3.17 Å, 2 Li at 3.17 Å

B) P-6m2, 343.3 Å³ per formula unit, relative energy 0.0 kcal/mol
   Li: 12 Mg at 3.13 Å
   Mg: 10 to 12 Mg at 3.05–3.23 Å, 0 to 2 Fe at 3.00–3.14 Å, 0 to 2 Li at 3.13 Å
   Fe: 12 Mg at 3.00–3.14 Å

* * *

Polymorphs of LiMg14FeO16 (±20 kJ/mol)

1) P4/mmm, 292.9 Å³ per formula unit, relative energy 25.1 kJ/mol; a = 8.376 Å, c = 4.174 Å
   Li: 6 O at 2.09–2.18 Å
   Mg: 6 O at 2.01–2.17 Å
   Fe: 6 O at 2.02–2.09 Å
   O: 0 to 2 Fe at 2.02–2.09 Å, 4 to 6 Mg at 2.01–2.17 Å, 0 to 2 Li at 2.09–2.18 Å
2) Pmmm, 292.7 Å³ per formula unit, relative energy 0.0 kJ/mol; a = 4.173 Å, b = 8.366 Å, c = 8.384 Å
   Li: 6 O at 2.09–2.22 Å
   Mg: 6 O at 2.01–2.18 Å
   Fe: 6 O at 1.97–2.09 Å
   O: 0 to 2 Fe at 1.97–2.09 Å, 4 to 6 Mg at 2.01–2.18 Å, 0 to 2 Li at 2.09–2.22 Å

* * *

Polymorphs of LiMg14Ga (±7 meV/atom)

a) P-6m2, 350.2 Å³ per formula unit, relative energy 3 meV/atom
   Li: 12 Mg at 3.15 Å
   Mg: 10 to 12 Mg at 3.11–3.18 Å, 0 to 2 Li at 3.15 Å, 0 to 2 Ga at 3.09–3.15 Å
   Ga: 12 Mg at 3.09–3.15 Å

b) Amm2, 349.7 Å³ per formula unit, relative energy 0 meV/atom
   Li: 10 Mg at 3.05–3.20 Å
   Mg: 8 to 12 Mg at 3.08–3.21 Å, 0 to 2 Li at 3.05–3.20 Å, 0 to 2 Ga at 3.04–3.16 Å
   Ga: 10 Mg at 3.04–3.16 Å